Mixtures of solids and their lowest-energy products at 0 K (computed, machine-learned potential)

AsCl3 + CeCl3: no products of lower energy found
3 TiTe2 + 4 Ce -> 3 Ti + 2 Ce2Te3   -241 ± 11 kcal/mol

---

H2S + Nd2S3: no products of lower energy found

HfF4 + ThF4: no products of lower energy found

---

Na2Se + SrSe: no products of lower energy found
CrN + Hf3N4: no products of lower energy found

---

WBr6 + 3 GeBr2 → W + 3 GeBr4   -238 ± 30 kJ/mol
Nd2S3 + Ni: no products of lower energy found
BaI2 + GeI2: no products of lower energy found
PrCl3 + HCl: no products of lower energy found